Relaxed crystal structures (calculated, from a machine-learned potential, ±5 kJ/mol per atom)

Y2TeO2
Space group I4/mmm (No. 139), 10 atoms in the conventional cell
Cell: a = 3.897 Å, c = 12.336 Å
Y ×4 at 0.5000 0.5000 0.8376; neighbours 4 O at 2.23 Å, 4 Te at 3.41 Å
Te ×2 at 0.5000 0.5000 0.5000; neighbours 8 Y at 3.41 Å
O ×4 at 0.5000 0.0000 0.7500; neighbours 4 Y at 2.23 Å
Volume 93.6 Å³ per formula unit, formation energy -1609 kJ/mol

BaHfS3
Space group Pnma (No. 62), 20 atoms in the conventional cell
Cell: a = 8.629 Å, b = 3.842 Å, c = 14.310 Å
Ba ×4 at 0.0682 0.7500 0.6738; neighbours 9 S at 3.14–3.65 Å
Hf ×4 at 0.1636 0.2500 0.9401; neighbours 6 S at 2.42–2.63 Å
S ×4 at 0.3294 0.7500 0.0039; neighbours 2 Hf at 2.56 Å, 3 Ba at 3.22–3.27 Å
S ×4 at 0.0247 0.2500 0.1038; neighbours 3 Hf at 2.59–2.63 Å, 2 Ba at 3.28–3.65 Å
S ×4 at 0.2853 0.2500 0.7881; neighbours 1 Hf at 2.42 Å, 4 Ba at 3.14 Å
Volume 118.6 Å³ per formula unit, formation energy -1036 kJ/mol

MgTb2Se4
Space group I-42d (No. 122), 28 atoms in the conventional cell
Cell: a = 8.458 Å, c = 8.894 Å
Tb ×8 at 0.2500 0.1244 0.3750; neighbours 8 Se at 2.81–3.16 Å
Mg ×4 at 0.5000 0.0000 0.7500; neighbours 8 Se at 2.70–3.26 Å
Se ×16 at 0.3057 0.0677 0.0602; neighbours 2 Mg at 2.70–3.26 Å, 4 Tb at 2.81–3.16 Å
Volume 159.1 Å³ per formula unit, formation energy -1287 kJ/mol
Same arrangement of atoms: PbGd2S4, Nd2EuSe4, Pr2EuS4, Nd2EuS4

K2FeF5
Space group C2/m (No. 12), 32 atoms in the conventional cell
Cell: a = 12.970 Å, b = 5.674 Å, c = 7.222 Å, β = 118.38 °
K ×4 at 0.5267 0.0000 0.7529; neighbours 10 F at 2.59–2.94 Å
K ×4 at 0.8339 0.0000 0.7290; neighbours 10 F at 2.62–3.01 Å
Fe ×4 at 0.8124 0.0000 0.2216; neighbours 6 F at 1.88–2.00 Å
F ×4 at 0.7500 0.2500 0.0000; neighbours 2 Fe at 2.00 Å, 4 K at 2.94–3.01 Å
F ×4 at 0.9437 0.0000 0.1718; neighbours 1 Fe at 1.90 Å, 4 K at 2.62–2.88 Å
F ×4 at 0.6569 0.0000 0.1919; neighbours 1 Fe at 1.92 Å, 4 K at 2.59–2.89 Å
F ×8 at 0.8635 0.2419 0.4240; neighbours 1 Fe at 1.88 Å, 4 K at 2.69–2.77 Å
Volume 116.9 Å³ per formula unit, formation energy -2239 kJ/mol

LaPdSn
Space group P-62m (No. 189), 9 atoms in the conventional cell
Cell: a = 7.621 Å, c = 4.163 Å
La ×3 at 0.0000 0.5853 0.5000; neighbours 5 Pd at 3.10–3.16 Å, 6 Sn at 3.31–3.45 Å, 6 La at 3.97–4.16 Å
Sn ×3 at 0.7528 0.7528 0.0000; neighbours 4 Pd at 2.81–2.92 Å, 2 Sn at 3.26 Å, 6 La at 3.31–3.45 Å
Pd ×2 at 0.6667 0.3333 0.0000; neighbours 3 Sn at 2.92 Å, 6 La at 3.10 Å
Pd ×1 at 0.0000 0.0000 0.5000; neighbours 6 Sn at 2.81 Å, 3 La at 3.16 Å
Volume 69.8 Å³ per formula unit, formation energy -297 kJ/mol
Same arrangement of atoms: YbPdIn, NdPtSn, MgCePt, DyCuAl

C8N4I3
Space group P1 (No. 1), 60 atoms in the conventional cell
Cell: a = 7.549 Å, b = 12.170 Å, c = 14.561 Å, α = 101.03 °, β = 90.51 °, γ = 90.81 °
C ×1 at 0.4755 0.0861 0.2692; neighbours 2 C at 1.32–1.47 Å, 1 N at 1.37 Å
C ×1 at 0.0074 0.6137 0.1920; neighbours 1 N at 1.23 Å, 1 C at 1.46 Å
C ×1 at 0.3832 0.8597 0.8152; neighbours 1 C at 1.36 Å, 1 N at 1.37 Å, 1 I at 2.07 Å
C ×1 at 0.0646 0.4145 0.7040; neighbours 1 N at 1.16 Å, 1 C at 1.44 Å
C ×1 at 0.3030 0.9421 0.6827; neighbours 1 N at 1.16 Å, 1 C at 1.43 Å
C ×1 at 0.9753 0.3403 0.8389; neighbours 1 C at 1.36 Å, 1 N at 1.37 Å, 1 I at 2.07 Å
C ×1 at 0.5171 0.0291 0.1737; neighbours 1 N at 1.40 Å, 2 C at 1.47–1.49 Å, 1 I at 2.16 Å
C ×1 at 0.1534 0.6697 0.3446; neighbours 1 N at 1.36 Å, 1 C at 1.37 Å, 1 I at 2.08 Å
C ×1 at 0.2656 0.0464 0.3717; neighbours 2 N at 1.27–1.39 Å, 1 I at 2.08 Å
C ×1 at 0.2238 0.4801 0.1086; neighbours 2 N at 1.28–1.39 Å, 1 I at 2.08 Å
C ×1 at 0.6778 0.9617 0.8472; neighbours 1 N at 1.18 Å
C ×1 at 0.4707 0.5175 0.6835; neighbours 1 N at 1.18 Å
C ×1 at 0.9269 0.0502 0.6982; neighbours 1 N at 1.18 Å
C ×1 at 0.6993 0.4590 0.8590; neighbours 1 N at 1.18 Å
C ×1 at 0.5473 0.8146 0.1380; neighbours 1 N at 1.18 Å
C ×1 at 0.4479 0.5938 0.2796; neighbours 1 N at 1.18 Å
C ×1 at 0.6352 0.1059 0.2397; neighbours 3 C at 1.32–1.49 Å
C ×1 at 0.0146 0.6813 0.2862; neighbours 3 C at 1.37–1.46 Å
C ×1 at 0.2614 0.8710 0.7479; neighbours 3 C at 1.36–1.43 Å
C ×1 at 0.0987 0.3458 0.7721; neighbours 3 C at 1.36–1.44 Å
C ×1 at 0.4632 0.8979 0.3712; neighbours 2 N at 1.21–1.23 Å
C ×1 at 0.1356 0.3366 0.1909; neighbours 2 N at 1.21–1.23 Å
C ×1 at 0.6490 0.1648 0.6908; neighbours 2 N at 1.28–1.37 Å, 1 I at 2.09 Å
C ×1 at 0.7063 0.6688 0.6817; neighbours 2 N at 1.27–1.37 Å, 1 I at 2.09 Å
C ×1 at 0.7339 0.7968 0.3475; neighbours 1 C at 1.21 Å, 1 N at 1.32 Å
C ×1 at 0.9240 0.2250 0.2431; neighbours 1 C at 1.21 Å, 1 N at 1.33 Å
C ×1 at 0.3981 0.2375 0.7601; neighbours 1 C at 1.21 Å, 1 N at 1.32 Å
C ×1 at 0.9724 0.7468 0.7341; neighbours 1 C at 1.21 Å, 1 N at 1.32 Å
C ×1 at 0.8632 0.7427 0.3209; neighbours 2 C at 1.21–1.42 Å
C ×1 at 0.7928 0.1672 0.2455; neighbours 2 C at 1.21–1.39 Å
C ×1 at 0.2576 0.2854 0.7665; neighbours 2 C at 1.21–1.41 Å
C ×1 at 0.1023 0.8075 0.7370; neighbours 2 C at 1.21–1.41 Å
I ×1 at 0.9929 0.2320 0.9323; neighbours 1 C at 2.07 Å
I ×1 at 0.6536 0.7740 0.5875; neighbours 1 C at 2.09 Å
I ×1 at 0.1385 0.7067 0.4900; neighbours 1 C at 2.08 Å
I ×1 at 0.4096 0.0917 0.0558; neighbours 1 C at 2.16 Å
I ×1 at 0.0537 0.8921 0.1511; neighbours 1 I at 2.69 Å
I ×1 at 0.4820 0.3640 0.3859; neighbours 1 I at 2.68 Å
I ×1 at 0.6081 0.2219 0.5658; neighbours 1 C at 2.09 Å
I ×1 at 0.3558 0.7471 0.9044; neighbours 1 C at 2.07 Å
I ×1 at 0.9045 0.9431 0.9961; neighbours 1 I at 2.69 Å
I ×1 at 0.7855 0.4793 0.4304; neighbours 1 I at 2.68 Å
I ×1 at 0.0439 0.0945 0.4530; neighbours 1 C at 2.08 Å
I ×1 at 0.3939 0.4929 0.9998; neighbours 1 C at 2.08 Å
N ×1 at 0.5947 0.8491 0.3876; neighbours 2 C at 1.21–1.32 Å
N ×1 at 0.0693 0.2890 0.2500; neighbours 2 C at 1.23–1.33 Å
N ×1 at 0.5475 0.1821 0.7617; neighbours 2 C at 1.28–1.32 Å
N ×1 at 0.8408 0.6746 0.7361; neighbours 2 C at 1.27–1.32 Å
N ×1 at 0.3386 0.1169 0.3291; neighbours 2 C at 1.27–1.37 Å
N ×1 at 0.1263 0.5593 0.1491; neighbours 2 C at 1.23–1.28 Å
N ×1 at 0.5390 0.9195 0.8248; neighbours 2 C at 1.18–1.37 Å
N ×1 at 0.0338 0.4678 0.6481; neighbours 1 C at 1.16 Å
N ×1 at 0.3447 0.9930 0.6267; neighbours 1 C at 1.16 Å
N ×1 at 0.8274 0.4045 0.8452; neighbours 2 C at 1.18–1.37 Å
N ×1 at 0.5396 0.9128 0.1525; neighbours 2 C at 1.18–1.40 Å
N ×1 at 0.3096 0.6262 0.3102; neighbours 2 C at 1.18–1.36 Å
N ×1 at 0.3141 0.9362 0.3681; neighbours 2 C at 1.23–1.39 Å
N ×1 at 0.2258 0.3782 0.1380; neighbours 2 C at 1.21–1.39 Å
N ×1 at 0.7994 0.1043 0.6956; neighbours 2 C at 1.18–1.37 Å
N ×1 at 0.5801 0.5877 0.6840; neighbours 2 C at 1.18–1.37 Å
Volume 328.2 Å³ per formula unit, formation energy 1179 kJ/mol

Relaxed crystal structures (±1.2 kcal/mol per atom)

Li2CeAl
Space group Fm-3m (No. 225), 16 atoms in the conventional cell
Cell: a = 6.870 Å
Li ×8 at 0.7500 0.7500 0.2500
Ce ×4 at 0.0000 0.0000 0.0000
Al ×4 at 0.0000 0.0000 0.5000
Volume 81.1 Å³ per formula unit, formation energy -18 kcal/mol

NaAsF6
Space group R-3 (No. 148), 24 atoms in the conventional cell
Cell: a = 5.121 Å, c = 14.105 Å
Na ×3 at 0.6667 0.3333 0.8333
As ×3 at 0.0000 0.0000 0.0000
F ×18 at 0.0532 0.6539 0.7372
Volume 106.8 Å³ per formula unit, formation energy -477 kcal/mol
Same arrangement of atoms: ZnNiF6, LiAsF6, MnSnF6, CaSbF6

CaLaFeBiO6
Space group Pc (No. 7), 20 atoms in the conventional cell
Cell: a = 5.811 Å, b = 5.751 Å, c = 10.019 Å, β = 123.25 °
Ca ×2 at 0.2158 0.3184 0.2290
La ×2 at 0.4998 0.8137 0.5030
Fe ×2 at 0.0105 0.7394 0.0049
Bi ×2 at 0.7425 0.6822 0.2527
O ×2 at 0.3396 0.7100 0.2426
O ×2 at 0.6541 0.3250 0.2629
O ×2 at 0.8065 0.5403 0.0685
O ×2 at 0.2068 0.8736 0.9333
O ×2 at 0.1250 0.4414 0.9633
O ×2 at 0.8993 0.0095 0.0398
Volume 140.0 Å³ per formula unit, formation energy -514 kcal/mol

Na14Ca4Zn4Si3S9O48
Space group P1 (No. 1), 246 atoms in the conventional cell
Cell: a = 9.169 Å, b = 15.401 Å, c = 21.773 Å, α = 89.92 °, β = 89.95 °, γ = 89.15 °
Na: neighbours 5 to 10 O at 2.19–3.05 Å
Ca: neighbours 6 to 8 O at 2.17–2.96 Å
Zn: neighbours 4 to 5 O at 1.85–2.25 Å
Si: neighbours 4 O at 1.59–1.67 Å
S: neighbours 4 O at 1.45–1.52 Å
O: neighbours 0 to 1 S at 1.45–1.52 Å, 0 to 2 Ca at 2.17–2.96 Å, 0 to 4 Na at 2.19–3.05 Å, 0 to 1 Si at 1.59–1.67 Å, 0 to 2 Zn at 1.85–2.25 Å
Volume 1024.7 Å³ per formula unit, formation energy -4247 kcal/mol

Li2NiC2O6
Space group P1 (No. 1), 22 atoms in the conventional cell
Cell: a = 4.998 Å, b = 6.016 Å, c = 7.936 Å, α = 85.31 °, β = 82.88 °, γ = 67.46 °
Li ×1 at 0.9821 0.4837 0.8415
Li ×1 at 0.5362 0.9747 0.6469
Li ×1 at 0.0891 0.9947 0.3842
Li ×1 at 0.2974 0.3676 0.1288
Ni ×1 at 0.0604 0.9752 0.0146
Ni ×1 at 0.6239 0.5023 0.4968
C ×1 at 0.3876 0.6001 0.7850
C ×1 at 0.9073 0.0915 0.7272
C ×1 at 0.5942 0.9198 0.2663
C ×1 at 0.8028 0.3898 0.2085
O ×1 at 0.2665 0.6246 0.9386
O ×1 at 0.7563 0.0281 0.8474
O ×1 at 0.6365 0.6154 0.7384
O ×1 at 0.1480 0.1022 0.7601
O ×1 at 0.2622 0.5563 0.6681
O ×1 at 0.8175 0.1389 0.5775
O ×1 at 0.5030 0.8622 0.4193
O ×1 at 0.8580 0.9077 0.2370
O ×1 at 0.9736 0.4021 0.3122
O ×1 at 0.5404 0.4285 0.2673
O ×1 at 0.4149 0.9923 0.1545
O ×1 at 0.9012 0.3350 0.0539
Volume 109.3 Å³ per formula unit, formation energy -447 kcal/mol

MgY2Ru
Space group Fm-3m (No. 225), 16 atoms in the conventional cell
Cell: a = 7.076 Å
Y ×8 at 0.7500 0.2500 0.2500
Mg ×4 at 0.0000 0.0000 0.0000
Ru ×4 at 0.0000 0.5000 0.0000
Volume 88.6 Å³ per formula unit, formation energy -15 kcal/mol
Same arrangement of atoms: LiTiRh2, Hf2TcZn, MgAg2In, FeNiAl2